# Crystal structures (calculated, ±3 kJ/mol per atom)

Na6MgZr3Si2P4O24
Space group P1 (No. 1), 120 atoms in the conventional cell
Cell: a = 8.950 Å, b = 8.959 Å, c = 22.290 Å, α = 89.93 °, β = 89.65 °, γ = 60.29 °
Na: neighbours 5 to 8 O at 2.26–3.05 Å
Mg: neighbours 6 O at 1.96–2.32 Å
Zr: neighbours 6 O at 1.95–2.22 Å
Si: neighbours 4 O at 1.57–1.65 Å
P: neighbours 4 O at 1.49–1.58 Å
O: neighbours 0 to 1 P at 1.49–1.58 Å, 0 to 1 Mg at 1.96–2.32 Å, 0 to 3 Na at 2.26–3.05 Å, 0 to 1 Zr at 1.95–2.22 Å, 0 to 1 Si at 1.57–1.65 Å
Volume 517.4 Å³ per formula unit, formation energy -11430 kJ/mol

---

Na4MgZrSiP2O12
Space group Cc (No. 9), 252 atoms in the conventional cell
Cell: a = 15.664 Å, b = 9.032 Å, c = 21.669 Å, β = 90.31 °
Na: neighbours 6 to 8 O at 2.29–3.04 Å
Mg: neighbours 6 O at 1.96–2.21 Å
Zr: neighbours 6 O at 1.96–2.19 Å
Si: neighbours 4 O at 1.59–1.66 Å
P: neighbours 4 O at 1.50–1.56 Å
O: neighbours 0 to 1 Si at 1.59–1.66 Å, 0 to 1 Mg at 1.96–2.21 Å, 1 to 3 Na at 2.29–3.04 Å, 0 to 1 P at 1.50–1.56 Å, 0 to 1 Zr at 1.96–2.19 Å
Volume 255.4 Å³ per formula unit, formation energy -5806 kJ/mol

---

Na5MgZr3SiP5O24
Space group P1 (No. 1), 117 atoms in the conventional cell
Cell: a = 8.904 Å, b = 8.928 Å, c = 22.238 Å, α = 89.70 °, β = 89.90 °, γ = 60.11 °
Na: neighbours 5 to 8 O at 2.27–3.04 Å
Mg: neighbours 6 O at 1.97–2.24 Å
Zr: neighbours 6 O at 1.95–2.20 Å
Si: neighbours 4 O at 1.60–1.64 Å
P: neighbours 4 O at 1.49–1.58 Å
O: neighbours 0 to 1 P at 1.49–1.58 Å, 0 to 1 Mg at 1.97–2.24 Å, 0 to 3 Na at 2.27–3.04 Å, 0 to 1 Zr at 1.95–2.20 Å, 0 to 1 Si at 1.60–1.64 Å
Volume 510.9 Å³ per formula unit, formation energy -11112 kJ/mol

---

Na3MgSnP3O12
Space group Cc (No. 9), 80 atoms in the conventional cell
Cell: a = 15.251 Å, b = 8.797 Å, c = 8.796 Å, β = 124.82 °
Na ×4; neighbours 6 O at 2.30–2.67 Å
Na ×4; neighbours 8 O at 2.37–2.87 Å
Na ×4; neighbours 8 O at 2.31–3.03 Å
Mg ×4; neighbours 6 O at 1.96–2.14 Å
Sn ×4; neighbours 6 O at 1.98–2.08 Å
P ×4; neighbours 4 O at 1.50–1.56 Å
P ×4; neighbours 4 O at 1.50–1.57 Å
P ×4; neighbours 4 O at 1.49–1.57 Å
O ×4; neighbours 1 P at 1.51 Å, 1 Mg at 2.08 Å, 2 Na at 2.30–2.38 Å
O ×4; neighbours 1 P at 1.57 Å, 1 Sn at 2.08 Å, 3 Na at 2.47–2.67 Å
O ×4; neighbours 1 P at 1.55 Å, 1 Sn at 1.98 Å, 1 Na at 3.03 Å
O ×4; neighbours 1 P at 1.50 Å, 1 Mg at 2.02 Å, 1 Na at 2.31 Å
O ×4; neighbours 1 P at 1.51 Å, 1 Mg at 2.07 Å, 2 Na at 2.35–2.38 Å
O ×4; neighbours 1 P at 1.56 Å, 1 Sn at 2.04 Å, 2 Na at 2.40–2.57 Å
O ×4; neighbours 1 P at 1.57 Å, 1 Sn at 2.02 Å, 2 Na at 2.74–2.86 Å
O ×4; neighbours 1 P at 1.49 Å, 1 Mg at 1.96 Å, 1 Na at 2.87 Å
O ×4; neighbours 1 P at 1.50 Å, 1 Mg at 2.02 Å, 1 Na at 2.37 Å
O ×4; neighbours 1 P at 1.57 Å, 1 Sn at 2.04 Å, 2 Na at 2.46–2.88 Å
O ×4; neighbours 1 P at 1.52 Å, 1 Mg at 2.14 Å, 3 Na at 2.40–2.49 Å
O ×4; neighbours 1 P at 1.56 Å, 1 Sn at 2.04 Å, 2 Na at 2.33–2.51 Å
Volume 242.2 Å³ per formula unit, formation energy -4963 kJ/mol